## Relaxed crystal structure (computed, machine-learned potential, ±0.03 eV/atom)

### Cu4La4Se3SO4
Space group P4mm (No. 99), 16 atoms in the conventional cell
Cell: a = 5.695 Å, c = 8.651 Å
La ×2 at 0.0000 0.5000 0.8533; neighbours 4 O at 2.36 Å, 2 S at 3.27 Å, 2 Se at 3.28 Å
La ×1 at 0.5000 0.5000 0.1393; neighbours 4 O at 2.37 Å, 4 Se at 3.29 Å
La ×1 at 0.0000 0.0000 0.1384; neighbours 4 O at 2.36 Å, 4 Se at 3.30 Å
Cu ×4 at 0.7596 0.7596 0.5042; neighbours 1 S at 2.40 Å, 3 Se at 2.51 Å
Se ×2 at 0.0000 0.5000 0.3302; neighbours 4 Cu at 2.52 Å, 4 La at 3.29 Å
Se ×1 at 0.5000 0.5000 0.6652; neighbours 4 Cu at 2.51 Å, 4 La at 3.28 Å
S ×1 at 0.0000 0.0000 0.6685; neighbours 4 Cu at 2.40 Å, 4 La at 3.27 Å
O ×4 at 0.7502 0.7502 0.9961; neighbours 4 La at 2.36 Å
Volume 280.6 Å³ per formula unit, formation energy -2.296 eV/atom